## Reactions of solids, 0 K (computed)

2 YF3 + La2Te3 -> Y2Te3 + 2 LaF3   21 ± 9 kcal/mol
La2Se3 + 2 LuI3 -> 2 LaI3 + Lu2Se3   -34 ± 9 kcal/mol
2 LiBr + CdF2 -> 2 LiF + CdBr2   -36 ± 1.2 kcal/mol
BeSe + CaTe -> BeTe + CaSe   3 ± 3 kcal/mol
3 ZnF2 + Lu2S3 -> 3 ZnS + 2 LuF3   -126 ± 7 kcal/mol
3 CaBr2 + 2 GaN -> Ca3N2 + 2 GaBr3   269 ± 10 kcal/mol
CaCl2 + SrF2 -> CaF2 + SrCl2   -9 ± 1 kcal/mol
Sc2Te3 + La2S3 -> Sc2S3 + La2Te3   -14 ± 7 kcal/mol

* * *

## Mixtures of solids and their lowest-energy products at 0 K

YF3 + Th: no products of lower energy found
Rh2O3 + Y2O3 → 2 YRhO3   -0.63 ± 0.17 eV
6 HBr + 2 Ho → 3 H2 + 2 HoBr3   -12.82 ± 0.7 eV
BeBr2 + HgBr2: no products of lower energy found
ScF3 + Ni: no products of lower energy found
GeCl4 + 7 Pd → 2 PdCl2 + Pd5Ge   -0.18 ± 0.2 eV
TlI + PbI2 → TlPbI3   -0.04 ± 0.04 eV
PdO + ThO2: no products of lower energy found

* * *

YF3 + IrF4: no products of lower energy found
4 BN + 5 Tb = TbB4 + 4 TbN   -688 ± 110 kJ/mol
3 GeI2 + 2 Lu = 3 Ge + 2 LuI3   -847 ± 20 kJ/mol
9 Sm2S3 + 2 Al = Al2S3 + 6 Sm3S4   -213 ± 130 kJ/mol
Np2O5 + 2 Cu = Cu2O + 2 NpO2   -130 ± 17 kJ/mol
MgO + Al: no products of lower energy found
HfCl4 + PaCl5: no products of lower energy found
3 TcI4 + 4 Lu = 3 Tc + 4 LuI3   -2056 ± 40 kJ/mol
Ag2S + Cd = 2 Ag + CdS   -125 ± 13 kJ/mol
CeS2 + Tb2S3: no products of lower energy found

* * *

YF3 + ZrF4: no products of lower energy found
RbBr + RuBr3: no products of lower energy found
5 PmI3 + 8 Er = 2 Er4I5 + 5 PmI   -7 ± 13 kcal/mol
EuS + Ce2S3: no products of lower energy found
Sm2Se3 + 2 Li = Li2Se + 2 SmSe   -58 ± 6 kcal/mol
2 SrCl2 + TlCl = TlSr2Cl5   -2 ± 1.3 kcal/mol
SnF2 + PF5: no products of lower energy found
OsS2 + Ac2S3: no products of lower energy found
Sb2Te3 + PtTe2: no products of lower energy found
UO3 + 6 Li = U + 3 Li2O   -134 ± 5 kcal/mol

* * *

YF3 + AgF: no products of lower energy found
5 La2Se3 + 4 HgSe ⟶ 4 Hg + La10Se19   -2 ± 30 kcal/mol
BCl3 + UCl6: no products of lower energy found
CoF3 + MgF2: no products of lower energy found
CaF2 + TlF: no products of lower energy found
MnF2 + Re: no products of lower energy found

* * *

## Crystal structures of Y6O5F8 (±12 kJ/mol)

a) P2_1/c, 245.2 Å³ per formula unit, energy above the lowest 0.0 kJ/mol; a = 5.405 Å, b = 5.505 Å, c = 32.959 Å, β = 90.3 °
   Y: 2 to 4 O at 2.15–2.34 Å, 4 to 6 F at 2.21–3.02 Å
   O: 4 Y at 2.15–2.34 Å
   F: 3 to 4 Y at 2.21–3.02 Å
b) C222, 254.3 Å³ per formula unit, energy above the lowest 119.9 kJ/mol; a = 5.435 Å, b = 17.189 Å, c = 5.444 Å
   Y: 4 to 5 F at 2.16–2.99 Å, 3 to 4 O at 2.23–2.33 Å
   O: 4 Y at 2.23–2.33 Å
   F: 2 to 4 Y at 2.16–2.99 Å
c) P2_12_12, 245.2 Å³ per formula unit, energy above the lowest 0.0 kJ/mol; a = 5.505 Å, b = 32.956 Å, c = 5.405 Å
   Y: 2 to 4 O at 2.15–2.34 Å, 4 to 6 F at 2.21–3.02 Å
   O: 4 Y at 2.15–2.34 Å
   F: 3 to 4 Y at 2.21–3.02 Å
d) P1, 245.4 Å³ per formula unit, energy above the lowest 71.9 kJ/mol; a = 5.410 Å, b = 5.468 Å, c = 8.641 Å, α = 73.8 °, β = 88.9 °, γ = 89.2 °
   Y: 3 to 4 O at 2.19–2.32 Å, 3 to 5 F at 2.22–2.65 Å
   O: 4 Y at 2.19–2.32 Å
   F: 3 to 4 Y at 2.22–2.65 Å

* * *

## Mixtures of solids and their lowest-energy products at 0 K

YF3 + Zr: no products of lower energy found
3 GeI4 + 4 Pr -> 3 Ge + 4 PrI3   -19.70 ± 0.4 eV
4 Li3N + Cr -> 5 Li + Li7CrN4   -0.77 ± 1.4 eV
H2S + Cr2S3: no products of lower energy found
CsI + Pr: no products of lower energy found
Np2O5 + Pb -> 2 NpO2 + PbO   -1.77 ± 0.16 eV

* * *

## Relaxed crystal structures (±0.7 kcal/mol per atom)

YF3
Space group Pnma (No. 62), 16 atoms in the conventional cell
Cell: a = 6.352 Å, b = 6.828 Å, c = 4.349 Å
Y ×4 at 0.1313 0.7500 0.4376; neighbours 9 F at 2.28–2.48 Å
F ×8 at 0.6652 0.4367 0.8803; neighbours 3 Y at 2.28 Å
F ×4 at 0.0222 0.2500 0.0872; neighbours 3 Y at 2.28–2.48 Å
Volume 47.2 Å³ per formula unit, formation energy −415 kcal/mol

---

Li4Cr3V5O16
Space group P1 (No. 1), 28 atoms in the conventional cell
Cell: a = 5.745 Å, b = 5.769 Å, c = 9.333 Å, α = 90.23 °, β = 90.22 °, γ = 119.75 °
Li ×1 at 0.6711 0.3391 0.8957; neighbours 4 O at 1.92–1.94 Å
Li ×1 at 0.9928 0.9986 0.9944; neighbours 4 O at 1.75–1.97 Å
Li ×1 at 0.9952 0.9988 0.4942; neighbours 4 O at 1.75–1.96 Å
Li ×1 at 0.3383 0.6696 0.3925; neighbours 4 O at 1.91–1.94 Å
V ×1 at 0.6495 0.8335 0.7221; neighbours 6 O at 1.84–2.16 Å, 1 Cr at 2.72 Å, 1 V at 2.81 Å
V ×1 at 0.6710 0.3478 0.4915; neighbours 6 O at 1.80–2.04 Å
V ×1 at 0.8258 0.1715 0.2191; neighbours 6 O at 1.85–2.06 Å
V ×1 at 0.3221 0.6643 0.9941; neighbours 6 O at 1.83–2.06 Å
V ×1 at 0.1710 0.3412 0.7114; neighbours 6 O at 1.97–2.01 Å, 1 V at 2.81 Å
Cr ×1 at 0.8253 0.6560 0.2130; neighbours 6 O at 1.94–2.05 Å
Cr ×1 at 0.3413 0.1720 0.2137; neighbours 6 O at 1.94–2.05 Å
Cr ×1 at 0.1738 0.8300 0.7123; neighbours 6 O at 1.92–2.03 Å, 1 V at 2.72 Å
O ×1 at 0.8313 0.6553 0.5927; neighbours 2 V at 1.80–2.16 Å, 1 Li at 1.96 Å, 1 Cr at 2.03 Å
O ×1 at 0.5197 0.4798 0.3407; neighbours 1 Li at 1.91 Å, 2 Cr at 1.94 Å, 1 V at 1.99 Å
O ×1 at 0.6748 0.3205 0.1031; neighbours 1 V at 1.85 Å, 1 Li at 1.94 Å, 2 Cr at 1.97 Å
O ×1 at 0.9953 0.0030 0.3067; neighbours 1 Li at 1.75 Å, 1 V at 1.87 Å, 2 Cr at 1.94 Å
O ×1 at 0.9862 0.9856 0.8065; neighbours 1 Li at 1.75 Å, 2 V at 1.85–2.00 Å, 1 Cr at 1.92 Å
O ×1 at 0.3315 0.1663 0.5973; neighbours 1 Li at 1.93 Å, 2 V at 1.97 Å, 1 Cr at 2.00 Å
O ×1 at 0.9631 0.4767 0.3429; neighbours 2 V at 1.91–2.02 Å, 1 Li at 1.93 Å, 1 Cr at 2.00 Å
O ×1 at 0.5256 0.0431 0.3449; neighbours 2 V at 1.91–2.04 Å, 1 Li at 1.93 Å, 1 Cr at 1.99 Å
O ×1 at 0.1696 0.8271 0.0947; neighbours 1 V at 1.83 Å, 1 Li at 1.97 Å, 2 Cr at 2.05 Å
O ×1 at 0.8335 0.1691 0.5998; neighbours 1 Li at 1.92 Å, 3 V at 1.97–2.04 Å
O ×1 at 0.4821 0.9643 0.8445; neighbours 2 V at 1.88–2.06 Å, 1 Li at 1.93 Å, 1 Cr at 1.97 Å
O ×1 at 0.0403 0.5212 0.8405; neighbours 1 Li at 1.92 Å, 1 Cr at 1.97 Å, 2 V at 1.97–2.00 Å
O ×1 at 0.3592 0.6824 0.6003; neighbours 2 V at 1.84–2.01 Å, 1 Li at 1.94 Å, 1 Cr at 1.96 Å
O ×1 at 0.6621 0.8270 0.0977; neighbours 1 Li at 1.92 Å, 2 V at 1.95–2.06 Å, 1 Cr at 1.98 Å
O ×1 at 0.4821 0.5252 0.8455; neighbours 1 Li at 1.93 Å, 3 V at 1.93–2.04 Å
O ×1 at 0.1668 0.3313 0.0962; neighbours 1 Li at 1.91 Å, 2 V at 1.93–2.06 Å, 1 Cr at 1.99 Å
Volume 268.5 Å³ per formula unit, formation energy −1578 kcal/mol

---

MgNi2Mo2O8
Space group P2 (No. 3), 13 atoms in the conventional cell
Cell: a = 4.832 Å, b = 5.664 Å, c = 4.982 Å, β = 91.36 °
Mg ×1 at 0.0000 0.9174 0.0000; neighbours 6 O at 1.97–2.10 Å
Ni ×1 at 0.0000 0.3668 0.0000; neighbours 6 O at 1.99–2.23 Å
Ni ×1 at 0.5000 0.6364 0.0000; neighbours 6 O at 1.98–2.19 Å
Mo ×1 at 0.0000 0.8085 0.5000; neighbours 6 O at 1.87–2.17 Å
Mo ×1 at 0.5000 0.1795 0.5000; neighbours 6 O at 1.82–2.19 Å
O ×2 at 0.6520 0.3740 0.7540; neighbours 1 Mo at 1.82 Å, 2 Ni at 2.06 Å
O ×2 at 0.8488 0.6291 0.2175; neighbours 1 Mo at 1.87 Å, 2 Ni at 1.98 Å, 1 Mg at 2.10 Å
O ×2 at 0.6901 0.8865 0.7236; neighbours 2 Mo at 1.94–2.19 Å, 1 Mg at 2.02 Å, 1 Ni at 2.19 Å
O ×2 at 0.8188 0.1040 0.2797; neighbours 2 Mo at 1.96–2.17 Å, 1 Mg at 1.97 Å, 1 Ni at 2.23 Å
Volume 136.3 Å³ per formula unit, formation energy −529 kcal/mol